# Crystal structures (calculated, from a machine-learned potential, ±5 kJ/mol per atom)

CaH2I2O7
Space group P2_1/c (No. 14), 48 atoms in the conventional cell
Cell: a = 8.417 Å, b = 9.941 Å, c = 7.491 Å, β = 95.01 °
Ca ×4 at 0.2125 0.9918 0.1632
H ×4 at 0.3743 0.0011 0.8293
H ×4 at 0.2182 0.9178 0.7820
I ×4 at 0.0278 0.3115 0.0440
I ×4 at 0.5135 0.8161 0.4465
O ×4 at 0.0231 0.1410 0.9578
O ×4 at 0.8292 0.3277 0.1080
O ×4 at 0.0058 0.4017 0.8324
O ×4 at 0.3506 0.1881 0.1138
O ×4 at 0.3384 0.0596 0.4792
O ×4 at 0.4626 0.8790 0.2220
O ×4 at 0.3048 0.9329 0.8742
Volume 156.1 Å³ per formula unit, formation energy -1348 kJ/mol

Li4Co3Ni3Sb2O16
Space group Cm (No. 8), 56 atoms in the conventional cell
Cell: a = 9.923 Å, b = 5.665 Å, c = 9.362 Å, β = 91.56 °
Li ×2 at 0.8376 0.5000 0.0961
Li ×2 at 0.9999 0.0000 0.0084
Li ×2 at 0.9952 0.0000 0.5082
Li ×2 at 0.6643 0.0000 0.5998
Co ×4 at 0.9144 0.2544 0.7855
Co ×2 at 0.8296 0.0000 0.2850
Ni ×2 at 0.6677 0.5000 0.7866
Ni ×4 at 0.5839 0.7532 0.2857
Sb ×2 at 0.8302 0.5000 0.5131
Sb ×2 at 0.6706 0.0000 0.0110
O ×4 at 0.9125 0.2449 0.4060
O ×2 at 0.9819 0.5000 0.6663
O ×2 at 0.8317 0.5000 0.8836
O ×2 at 0.9997 0.0000 0.6959
O ×2 at 0.9966 0.0000 0.1973
O ×4 at 0.7604 0.2697 0.6587
O ×2 at 0.8382 0.0000 0.8985
O ×2 at 0.6568 0.5000 0.4070
O ×4 at 0.7505 0.7760 0.1562
O ×2 at 0.6683 0.0000 0.3817
O ×4 at 0.5791 0.7452 0.9062
O ×2 at 0.5200 0.0000 0.1571
Volume 263.0 Å³ per formula unit, formation energy -4321 kJ/mol

Cr2Fe
Space group Fd-3m (No. 227), 24 atoms in the conventional cell, origin choice 2
Cell: a = 6.640 Å
Cr ×16 at 0.2500 0.2500 0.0000
Fe ×8 at 0.1250 0.6250 0.1250
Volume 36.6 Å³ per formula unit, formation energy 102 kJ/mol
Same arrangement of atoms: NaPt2, UMn2, TbIr2, HoMn2

LiSn2H3P4O16
Space group P1 (No. 1), 26 atoms in the conventional cell
Cell: a = 4.902 Å, b = 7.479 Å, c = 7.957 Å, α = 89.66 °, β = 89.09 °, γ = 76.60 °
Li ×1 at 0.4561 0.1315 0.8955
Sn ×1 at 0.5080 0.9991 0.4952
Sn ×1 at 0.9967 0.5076 0.0048
P ×1 at 0.1293 0.7467 0.3402
P ×1 at 0.3778 0.7603 0.8429
P ×1 at 0.6313 0.2414 0.1594
P ×1 at 0.8864 0.2594 0.6598
H ×1 at 0.0547 0.9797 0.9890
H ×1 at 0.1039 0.5056 0.4771
H ×1 at 0.6003 0.4652 0.5042
O ×1 at 0.1240 0.1498 0.5545
O ×1 at 0.9876 0.3084 0.8284
O ×1 at 0.1625 0.6437 0.8242
O ×1 at 0.2543 0.5602 0.4348
O ×1 at 0.3721 0.3360 0.0546
O ×1 at 0.5399 0.2014 0.3381
O ×1 at 0.2424 0.9486 0.9272
O ×1 at 0.3627 0.8486 0.3246
O ×1 at 0.6523 0.1541 0.6797
O ×1 at 0.7636 0.0713 0.0621
O ×1 at 0.4803 0.8110 0.6724
O ×1 at 0.6171 0.6609 0.9498
O ×1 at 0.7746 0.4466 0.5675
O ×1 at 0.8197 0.3781 0.1811
O ×1 at 0.0404 0.7025 0.1679
O ×1 at 0.8924 0.8507 0.4498
Volume 283.7 Å³ per formula unit, formation energy -5443 kJ/mol

SrMg6Ti
Space group P-6m2 (No. 187), 8 atoms in the conventional cell
Cell: a = 6.605 Å, c = 5.152 Å
Sr ×1 at 0.0000 0.0000 0.0000
Mg ×3 at 0.6480 0.8240 0.5000
Mg ×3 at 0.9849 0.4925 0.0000
Ti ×1 at 0.6667 0.3333 0.5000
Volume 194.6 Å³ per formula unit, formation energy 109 kJ/mol
Same arrangement of atoms: Mg6CdIn, LiMg6W

YAl6Si30N45O3
Space group P1 (No. 1), 85 atoms in the conventional cell
Cell: a = 7.802 Å, b = 7.818 Å, c = 16.947 Å, α = 90.17 °, β = 90.15 °, γ = 119.79 °
Y: neighbours 9 N at 2.32–3.10 Å, 1 O at 2.70 Å, 1 Si at 2.82 Å
Al: neighbours 3 to 4 N at 1.76–1.90 Å, 0 to 1 O at 1.95 Å
Si: neighbours 3 to 4 N at 1.65–1.84 Å, 0 to 1 O at 1.77–1.82 Å, 0 to 1 Y at 2.82 Å
N: neighbours 0 to 3 Si at 1.65–1.84 Å, 0 to 3 Al at 1.76–1.90 Å, 0 to 1 Y at 2.32–3.10 Å
O: neighbours 2 to 3 Si at 1.77–1.82 Å, 0 to 1 Al at 1.95 Å, 0 to 1 Y at 2.70 Å
Volume 897.1 Å³ per formula unit, formation energy -11079 kJ/mol

---

# Crystal structures (±0.05 eV per atom)

TaH6C2SeCl5
Space group Cmc2_1 (No. 36), 60 atoms in the conventional cell
Cell: a = 7.970 Å, b = 11.798 Å, c = 10.761 Å
Ta ×4 at 0.0000 0.2938 0.3028; neighbours 5 Cl at 2.29–2.33 Å, 1 Se at 2.80 Å
H ×8 at 0.8341 0.1247 0.5620; neighbours 1 C at 1.09 Å
H ×8 at 0.7018 0.0643 0.4451; neighbours 1 C at 1.09 Å
H ×8 at 0.8287 0.9736 0.5392; neighbours 1 C at 1.09 Å
C ×8 at 0.8194 0.0563 0.4952; neighbours 3 H at 1.09 Å, 1 Se at 1.94 Å
Se ×4 at 0.0000 0.0658 0.3745; neighbours 2 C at 1.94 Å, 1 Ta at 2.80 Å
Cl ×4 at 0.0000 0.4813 0.2468; neighbours 1 Ta at 2.29 Å
Cl ×8 at 0.2115 0.7702 0.3063; neighbours 1 Ta at 2.32 Å
Cl ×4 at 0.0000 0.3279 0.5149; neighbours 1 Ta at 2.32 Å
Cl ×4 at 0.0000 0.2211 0.1014; neighbours 1 Ta at 2.33 Å
Volume 252.9 Å³ per formula unit, formation energy -10.75 eV per formula unit

Rb2AlAuF6
Space group Fm-3m (No. 225), 40 atoms in the conventional cell
Cell: a = 8.514 Å
Rb ×8 at 0.2500 0.7500 0.7500; neighbours 12 F at 3.03 Å
Al ×4 at 0.5000 0.0000 0.0000; neighbours 6 F at 1.81 Å
Au ×4 at 0.5000 0.0000 0.5000
F ×24 at 0.2120 0.0000 0.5000; neighbours 1 Al at 1.81 Å, 4 Rb at 3.03 Å
Volume 154.3 Å³ per formula unit, formation energy -28.41 eV per formula unit

FeBiSe3O9
Space group P2_12_12_1 (No. 19), 56 atoms in the conventional cell
Cell: a = 7.578 Å, b = 8.682 Å, c = 12.614 Å
Fe ×4 at 0.7531 0.2772 0.3300; neighbours 6 O at 1.97–2.07 Å
Bi ×4 at 0.7844 0.7069 0.5276; neighbours 7 O at 2.18–2.70 Å
Se ×4 at 0.4357 0.5488 0.6753; neighbours 3 O at 1.68–1.73 Å
Se ×4 at 0.5733 0.5988 0.2763; neighbours 3 O at 1.69–1.71 Å
Se ×4 at 0.5926 0.0894 0.5442; neighbours 3 O at 1.68–1.72 Å
O ×4 at 0.4671 0.3577 0.6689; neighbours 1 Se at 1.68 Å, 1 Fe at 2.00 Å
O ×4 at 0.6442 0.6002 0.7104; neighbours 1 Se at 1.70 Å, 1 Fe at 2.00 Å, 1 Bi at 2.70 Å
O ×4 at 0.4539 0.6027 0.5439; neighbours 1 Se at 1.73 Å, 2 Bi at 2.28–2.67 Å
O ×4 at 0.6798 0.7111 0.3665; neighbours 1 Se at 1.70 Å, 1 Bi at 2.18 Å
O ×4 at 0.3624 0.6630 0.2967; neighbours 1 Se at 1.71 Å, 1 Fe at 2.07 Å, 1 Bi at 2.56 Å
O ×4 at 0.5562 0.4254 0.3358; neighbours 1 Se at 1.69 Å, 1 Fe at 1.97 Å
O ×4 at 0.5859 0.8914 0.5463; neighbours 1 Se at 1.72 Å, 2 Bi at 2.21–2.61 Å
O ×4 at 0.3700 0.1073 0.5517; neighbours 1 Se at 1.70 Å, 1 Fe at 2.00 Å
O ×4 at 0.6260 0.1193 0.4144; neighbours 1 Se at 1.68 Å, 1 Fe at 1.99 Å
Volume 207.5 Å³ per formula unit, formation energy -15.86 eV per formula unit

AgBaP3O9
Space group P2_12_12_1 (No. 19), 56 atoms in the conventional cell
Cell: a = 5.873 Å, b = 11.027 Å, c = 12.298 Å
Ba ×4 at 0.0962 0.1105 0.0812; neighbours 10 O at 2.69–3.64 Å
Ag ×4 at 0.1026 0.4846 0.1336; neighbours 6 O at 2.36–2.65 Å
P ×4 at 0.1050 0.8459 0.8569; neighbours 4 O at 1.48–1.63 Å
P ×4 at 0.9096 0.7040 0.6853; neighbours 4 O at 1.48–1.60 Å
P ×4 at 0.1110 0.5853 0.8683; neighbours 4 O at 1.48–1.61 Å
O ×4 at 0.0080 0.9379 0.9308; neighbours 1 P at 1.48 Å, 1 Ag at 2.65 Å, 1 Ba at 2.70 Å
O ×4 at 0.3268 0.8660 0.8021; neighbours 1 P at 1.48 Å, 1 Ag at 2.44 Å, 1 Ba at 2.77 Å
O ×4 at 0.6874 0.6989 0.6283; neighbours 1 P at 1.48 Å, 1 Ag at 2.65 Å, 2 Ba at 2.74–3.03 Å
O ×4 at 0.1150 0.7020 0.6138; neighbours 1 P at 1.49 Å, 1 Ag at 2.65 Å, 2 Ba at 2.70–2.88 Å
O ×4 at 0.3378 0.5587 0.8209; neighbours 1 P at 1.48 Å, 1 Ag at 2.38 Å, 1 Ba at 2.69 Å
O ×4 at 0.3959 0.2821 0.4198; neighbours 2 P at 1.59–1.61 Å
O ×4 at 0.5846 0.1799 0.2632; neighbours 2 P at 1.60–1.63 Å
O ×4 at 0.5766 0.4029 0.2730; neighbours 2 P at 1.60 Å, 1 Ba at 3.49 Å
O ×4 at 0.4863 0.5029 0.4470; neighbours 1 P at 1.49 Å, 1 Ag at 2.36 Å, 2 Ba at 2.75–3.64 Å
Volume 199.1 Å³ per formula unit, formation energy -34.98 eV per formula unit

Li11V8P12O48
Space group P1 (No. 1), 79 atoms in the conventional cell
Cell: a = 8.568 Å, b = 8.624 Å, c = 11.990 Å, α = 90.33 °, β = 90.23 °, γ = 90.41 °
Li: neighbours 4 to 5 O at 1.85–2.23 Å
V: neighbours 6 O at 1.81–2.13 Å
P: neighbours 4 O at 1.49–1.56 Å
O: neighbours 1 P at 1.49–1.56 Å, 1 V at 1.81–2.13 Å, 0 to 2 Li at 1.85–2.23 Å
Volume 885.9 Å³ per formula unit, formation energy -207.60 eV per formula unit

Re3Pb
Space group Fm-3m (No. 225), 16 atoms in the conventional cell
Cell: a = 6.385 Å
Re ×8 at 0.2500 0.7500 0.2500; neighbours 10 Re at 2.76–3.19 Å, 4 Pb at 2.76 Å
Re ×4 at 0.0000 0.0000 0.0000; neighbours 8 Re at 2.76 Å, 6 Pb at 3.19 Å
Pb ×4 at 0.0000 0.0000 0.5000; neighbours 14 Re at 2.76–3.19 Å
Volume 65.1 Å³ per formula unit, formation energy 3.69 eV per formula unit
Same arrangement of atoms: Rb3Sb, Pd3Sb, NaTc3, MgCd3